## Crystal structure (calculated, ±0.7 kcal/mol per atom)

MgTiMoP3O12
Space group R3c (No. 161), 108 atoms in the conventional cell
Cell: a = 8.605 Å, c = 20.654 Å
Mg ×6 at 0.6667 0.3333 0.3334; neighbours 6 O at 2.11–2.19 Å
Ti ×6 at 0.6667 0.3333 0.1881; neighbours 6 O at 1.87–2.08 Å
Mo ×6 at 0.6667 0.3333 0.9747; neighbours 6 O at 2.01–2.08 Å
P ×18 at 0.0402 0.3659 0.9167; neighbours 4 O at 1.49–1.55 Å
O ×18 at 0.8791 0.5239 0.0233; neighbours 1 P at 1.49 Å, 1 Mo at 2.01 Å
O ×18 at 0.0190 0.1785 0.9263; neighbours 1 P at 1.54 Å, 1 Ti at 2.08 Å, 1 Mg at 2.11 Å
O ×18 at 0.8531 0.3444 0.9079; neighbours 1 P at 1.54 Å, 1 Mo at 2.08 Å, 1 Mg at 2.19 Å
O ×18 at 0.9998 0.8102 0.8104; neighbours 1 P at 1.55 Å, 1 Ti at 1.87 Å
Volume 220.7 Å³ per formula unit, formation energy -1088 kcal/mol
Same arrangement of atoms: MgFeTiP3O12, MgCoTiP3O12, ZnCoTiP3O12, CaTiTaP3O12